## Polymorphs of Li2CoMnO4 (calculated, from a machine-learned potential, ±1.2 kcal/mol)

a) C2/m, 69.1 Å³ per formula unit, energy above the lowest 5.1 kcal/mol; a = 18.989 Å, b = 2.857 Å, c = 5.116 Å, β = 95.5 °
   Li: 6 O at 2.01–2.27 Å
   Mn: 6 O at 1.90–1.94 Å
   Co: 6 O at 2.03–2.13 Å
   O: 1 to 2 Mn at 1.90–1.94 Å, 3 Li at 2.01–2.27 Å, 1 to 2 Co at 2.03–2.13 Å
b) P-1, 67.7 Å³ per formula unit, energy above the lowest 1.8 kcal/mol; a = 2.896 Å, b = 4.920 Å, c = 4.969 Å, α = 100.0 °, β = 102.8 °, γ = 93.1 °
   Li: 6 O at 2.01–2.43 Å
   Mn: 6 O at 1.90–2.18 Å
   Co: 6 O at 1.93–1.95 Å
   O: 1 to 2 Co at 1.93–1.95 Å, 1 to 2 Mn at 1.90–2.18 Å, 3 Li at 2.01–2.43 Å
c) P-1, 67.3 Å³ per formula unit, energy above the lowest 2.8 kcal/mol; a = 2.892 Å, b = 4.910 Å, c = 4.986 Å, α = 107.9 °, β = 91.4 °, γ = 92.6 °
   Li: 6 O at 2.06–2.28 Å
   Mn: 6 O at 1.90–2.17 Å
   Co: 6 O at 1.93–1.95 Å
   O: 1 to 2 Co at 1.93–1.95 Å, 1 to 2 Mn at 1.90–2.17 Å, 3 Li at 2.06–2.28 Å
d) P-1, 67.7 Å³ per formula unit, energy above the lowest 2.5 kcal/mol; a = 4.911 Å, b = 4.978 Å, c = 5.815 Å, α = 103.4 °, β = 92.5 °, γ = 100.4 °
   Li: 5 to 6 O at 1.95–2.30 Å
   Mn: 6 O at 1.91–2.21 Å
   Co: 6 O at 1.89–1.97 Å
   O: 1 to 2 Mn at 1.91–2.21 Å, 1 to 2 Co at 1.89–1.97 Å, 2 to 3 Li at 1.95–2.30 Å
e) C2/m, 67.8 Å³ per formula unit, energy above the lowest 0.0 kcal/mol; a = 9.558 Å, b = 2.805 Å, c = 10.194 Å, β = 96.9 °
   Li: 6 O at 1.98–2.39 Å
   Mn: 6 O at 1.92–2.30 Å, 2 Mn at 2.81 Å
   Co: 6 O at 1.90–1.98 Å
   O: 0 to 3 Co at 1.90–1.98 Å, 3 Li at 1.98–2.39 Å, 0 to 3 Mn at 1.92–2.30 Å
f) P2_1/m, 67.5 Å³ per formula unit, energy above the lowest 0.7 kcal/mol; a = 5.114 Å, b = 2.809 Å, c = 9.484 Å, β = 97.7 °
   Li: 6 O at 2.00–2.32 Å
   Mn: 6 O at 1.92–2.25 Å, 2 Mn at 2.81 Å
   Co: 6 O at 1.91–1.97 Å
   O: 0 to 3 Co at 1.91–1.97 Å, 3 Li at 2.00–2.32 Å, 0 to 3 Mn at 1.92–2.25 Å


## Polymorphs of Li2CoNi3O8 (±7 meV/atom)

1) P4_32_12, 126.8 Å³ per formula unit, energy above the lowest 2 meV/atom; a = 7.920 Å, c = 8.088 Å
   Li: 4 O at 1.89–1.94 Å
   Co: 6 O at 1.87–1.91 Å
   Ni: 6 O at 1.85–2.03 Å
   O: 2 to 3 Ni at 1.85–2.03 Å, 0 to 1 Co at 1.87–1.91 Å, 1 Li at 1.89–1.94 Å

2) P4_12_12, 126.8 Å³ per formula unit, energy above the lowest 2 meV/atom; a = 7.920 Å, c = 8.088 Å
   Li: 4 O at 1.89–1.94 Å
   Co: 6 O at 1.87–1.91 Å
   Ni: 6 O at 1.85–2.03 Å
   O: 2 to 3 Ni at 1.85–2.03 Å, 0 to 1 Co at 1.87–1.91 Å, 1 Li at 1.89–1.94 Å

3) C2/m, 126.9 Å³ per formula unit, energy above the lowest 0 meV/atom; a = 9.758 Å, b = 5.600 Å, c = 5.591 Å, β = 123.8 °
   Li: 4 O at 1.89–1.96 Å
   Co: 6 O at 1.90 Å
   Ni: 6 O at 1.87–2.05 Å
   O: 2 to 3 Ni at 1.87–2.05 Å, 0 to 1 Co at 1.90 Å, 1 Li at 1.89–1.96 Å

4) P2_1, 126.9 Å³ per formula unit, energy above the lowest 2 meV/atom; a = 7.881 Å, b = 7.976 Å, c = 8.074 Å, β = 90.5 °
   Li: 4 O at 1.88–1.95 Å
   Co: 6 O at 1.87–1.91 Å
   Ni: 6 O at 1.85–2.03 Å
   O: 2 to 3 Ni at 1.85–2.03 Å, 1 Li at 1.88–1.95 Å, 0 to 1 Co at 1.87–1.91 Å


## Polymorphs of Li2CoNiO4 (±5 kJ/mol)

A) P2/m, 64.6 Å³ per formula unit, energy above the lowest 0.7 kJ/mol; a = 4.968 Å, b = 2.790 Å, c = 4.983 Å, β = 110.7 °
   Li (0.000, 0.000, 0.500): 6 O at 2.03–2.09 Å
   Li (0.500, 0.500, 0.500): 6 O at 2.06–2.20 Å
   Co (0.000, 0.500, 0.000): 6 O at 1.91 Å
   Ni (0.500, 0.000, 0.000): 6 O at 1.90–2.07 Å
   O (0.229, 0.000, 0.234): 2 Co at 1.91 Å, 3 Li at 2.03–2.06 Å, 1 Ni at 2.07 Å
   O (0.745, 0.500, 0.209): 2 Ni at 1.90 Å, 1 Co at 1.91 Å, 3 Li at 2.09–2.20 Å

B) P-1, 64.5 Å³ per formula unit, energy above the lowest 0.0 kJ/mol; a = 2.837 Å, b = 4.878 Å, c = 4.926 Å, α = 108.7 °, β = 90.6 °, γ = 91.7 °
   Li (0.000, 0.500, 0.500): 6 O at 2.03–2.09 Å
   Li (0.500, 0.000, 0.500): 6 O at 2.05–2.18 Å
   Co (0.500, 0.500, 0.000): 6 O at 1.91 Å
   Ni (0.000, 0.000, 0.000): 6 O at 1.87–2.07 Å
   O (0.016, 0.736, 0.216): 1 Ni at 1.92 Å, 2 Co at 1.92 Å, 3 Li at 2.05–2.18 Å
   O (0.468, 0.248, 0.228): 2 Ni at 1.87–2.07 Å, 1 Co at 1.91 Å, 3 Li at 2.03–2.09 Å

C) C2/m, 64.8 Å³ per formula unit, energy above the lowest 2.3 kJ/mol; a = 9.450 Å, b = 2.789 Å, c = 4.972 Å, β = 98.4 °
   Li (0.251, 0.000, 0.234): 6 O at 2.00–2.26 Å
   Co (0.500, 0.000, 0.000): 6 O at 1.91 Å
   Ni (0.500, 0.500, 0.500): 6 O at 1.91–2.06 Å
   O (0.394, 0.000, 0.640): 2 Ni at 1.91 Å, 1 Co at 1.92 Å, 3 Li at 2.11–2.26 Å
   O (0.385, 0.500, 0.116): 2 Co at 1.91 Å, 3 Li at 2.00–2.03 Å, 1 Ni at 2.06 Å

D) Imma, 64.4 Å³ per formula unit, energy above the lowest 1.9 kJ/mol; a = 5.586 Å, b = 5.626 Å, c = 8.190 Å
   Li (0.000, 0.000, 0.500): 6 O at 2.05–2.20 Å
   Li (0.750, 0.750, 0.250): 6 O at 2.03–2.08 Å
   Co (0.500, 0.500, 0.500): 6 O at 1.91 Å
   Ni (0.750, 0.250, 0.250): 6 O at 1.90–2.07 Å
   O (0.733, 0.750, 0.498): 2 Co at 1.91 Å, 3 Li at 2.03–2.05 Å, 1 Ni at 2.07 Å
   O (0.500, 0.478, 0.268): 2 Ni at 1.90 Å, 1 Co at 1.91 Å, 3 Li at 2.08–2.20 Å

E) I-4m2, 63.4 Å³ per formula unit, energy above the lowest 70.2 kJ/mol; a = 3.920 Å, c = 8.249 Å
   Li (0.000, 0.000, 0.000): 6 O at 1.97–2.23 Å
   Li (0.500, 0.000, 0.750): 6 O at 1.97–2.24 Å
   Co (0.500, 0.500, 0.000): 6 O at 1.89–1.97 Å
   Ni (0.000, 0.500, 0.750): 6 O at 1.88–1.97 Å
   O (0.500, 0.500, 0.229): 1 Co at 1.89 Å, 2 Ni at 1.97 Å, 3 Li at 1.97–2.23 Å
   O (0.000, 0.500, 0.979): 1 Ni at 1.88 Å, 2 Co at 1.97 Å, 3 Li at 1.97–2.24 Å